Relaxed crystal structure (calculated, machine-learned potential, ±0.05 eV/atom)

### Fe3V8N8
Space group C2/m (No. 12), 38 atoms in the conventional cell
Cell: a = 15.935 Å, b = 4.016 Å, c = 5.890 Å, β = 105.02 °
V ×4 at 0.0370 0.0000 0.7449; neighbours 5 N at 1.95–2.13 Å, 3 Fe at 2.44–2.66 Å, 3 V at 2.82–2.86 Å
V ×4 at 0.3465 0.0000 0.0104; neighbours 4 N at 1.99–2.11 Å, 4 Fe at 2.46–2.68 Å, 4 V at 2.77–2.86 Å
V ×4 at 0.4064 0.0000 0.5451; neighbours 5 N at 2.01–2.05 Å, 3 Fe at 2.71–2.76 Å
V ×4 at 0.2888 0.5000 0.6831; neighbours 5 N at 1.93–2.23 Å, 3 Fe at 2.53–2.62 Å, 2 V at 2.77 Å
Fe ×2 at 0.0000 0.5000 0.0000; neighbours 2 N at 1.83 Å, 8 V at 2.46–2.71 Å
Fe ×4 at 0.1884 0.0000 0.7266; neighbours 3 N at 1.87–1.90 Å, 9 V at 2.44–2.76 Å
N ×4 at 0.0933 0.0000 0.4547; neighbours 1 Fe at 1.90 Å, 5 V at 2.01–2.23 Å
N ×4 at 0.1451 0.0000 0.9920; neighbours 1 Fe at 1.87 Å, 4 V at 1.93–2.01 Å
N ×4 at 0.2977 0.0000 0.6631; neighbours 1 Fe at 1.87 Å, 5 V at 1.99–2.15 Å
N ×4 at 0.0351 0.5000 0.7273; neighbours 1 Fe at 1.83 Å, 5 V at 2.01–2.11 Å
Volume 182.0 Å³ per formula unit, formation energy -0.688 eV/atom

---

Relaxed crystal structure (±5 kJ/mol per atom)

### Mg6MnCo
Space group Amm2 (No. 38), 16 atoms in the conventional cell
Cell: a = 4.823 Å, b = 6.002 Å, c = 10.588 Å
Mg ×4 at 0.5000 0.2496 0.4192; neighbours 8 Mg at 3.00–3.02 Å, 2 Co at 3.04 Å, 2 Mn at 3.04 Å
Mg ×4 at 0.0000 0.7438 0.0872; neighbours 8 Mg at 2.88–3.20 Å, 2 Co at 2.95 Å, 2 Mn at 2.99 Å
Mg ×2 at 0.0000 0.0000 0.3267; neighbours 2 Mn at 2.93 Å, 10 Mg at 2.97–3.12 Å
Mg ×2 at 0.0000 0.5000 0.3219; neighbours 10 Mg at 2.88–3.20 Å, 2 Co at 2.90 Å
Mn ×2 at 0.5000 0.0000 0.1689; neighbours 10 Mg at 2.93–3.04 Å, 2 Co at 3.00 Å
Co ×2 at 0.5000 0.5000 0.1700; neighbours 10 Mg at 2.90–3.05 Å, 2 Mn at 3.00 Å
Volume 153.3 Å³ per formula unit, formation energy 118 kJ/mol